Crystal structure (computed, from a machine-learned potential, ±0.03 eV per atom)

MnAl2S4
Space group R3m (No. 160), 21 atoms in the conventional cell
Cell: a = 3.633 Å, c = 35.754 Å
Mn ×3 at 0.6667 0.3333 0.3990
Al ×3 at 0.6667 0.3333 0.6293
Al ×3 at 0.0000 0.0000 0.5282
S ×3 at 0.3333 0.6667 0.6613
S ×3 at 0.6667 0.3333 0.5043
S ×3 at 0.0000 0.0000 0.4264
S ×3 at 0.0000 0.0000 0.5909
Volume 136.2 Å³ per formula unit, formation energy -8.10 eV per formula unit